## Relaxed crystal structures (calculated, from a machine-learned potential, ±0.07 eV per atom)

PuAs
Space group Pm-3m (No. 221), 2 atoms in the conventional cell
Cell: a = 3.531 Å
Pu ×1; neighbours 8 As at 3.06 Å, 6 Pu at 3.53 Å
As ×1; neighbours 8 Pu at 3.06 Å
Volume 44.0 Å³ per formula unit, formation energy -2.34 eV per formula unit

PuAs
Space group Fm-3m (No. 225), 8 atoms in the conventional cell
Cell: a = 5.840 Å
Pu ×4; neighbours 6 As at 2.92 Å, 12 Pu at 4.13 Å
As ×4; neighbours 6 Pu at 2.92 Å
Volume 49.8 Å³ per formula unit, formation energy -2.90 eV per formula unit

Rb2As3
Space group Fmmm (No. 69), 40 atoms in the conventional cell
Cell: a = 9.033 Å, b = 10.004 Å, c = 15.085 Å
Rb ×8; neighbours 8 As at 3.60–3.64 Å, 8 Rb at 4.40–5.00 Å
Rb ×8; neighbours 10 As at 3.56–3.61 Å, 8 Rb at 4.40–5.27 Å
As ×16; neighbours 2 As at 2.39 Å, 6 Rb at 3.56–3.61 Å
As ×8; neighbours 2 As at 2.39 Å, 6 Rb at 3.56–3.64 Å
Volume 170.4 Å³ per formula unit, formation energy -2.32 eV per formula unit

Rb3As7
Space group Pbca (No. 61), 160 atoms in the conventional cell
Cell: a = 13.059 Å, b = 25.795 Å, c = 15.703 Å
Rb ×8; neighbours 9 As at 3.40–3.86 Å, 4 Rb at 4.08–4.17 Å
Rb ×8; neighbours 9 As at 3.44–4.15 Å, 7 Rb at 4.60–5.30 Å
Rb ×8; neighbours 9 As at 3.44–3.63 Å, 4 Rb at 4.57–5.25 Å
Rb ×8; neighbours 10 As at 3.52–3.90 Å, 5 Rb at 4.09–5.30 Å
Rb ×8; neighbours 9 As at 3.40–3.71 Å, 4 Rb at 4.08–4.88 Å
Rb ×8; neighbours 10 As at 3.48–4.22 Å, 6 Rb at 4.13–5.24 Å
As ×8; neighbours 3 As at 2.36–2.54 Å, 4 Rb at 3.64–3.86 Å
As ×8; neighbours 3 As at 2.35–2.52 Å, 5 Rb at 3.61–4.11 Å
As ×8; neighbours 3 As at 2.36–2.54 Å, 4 Rb at 3.59–3.95 Å
As ×8; neighbours 3 As at 2.35–2.51 Å, 4 Rb at 3.46–3.76 Å
As ×8; neighbours 2 As at 2.36–2.41 Å, 4 Rb at 3.40–3.60 Å
As ×8; neighbours 3 As at 2.40–2.42 Å, 4 Rb at 3.62–4.22 Å
As ×8; neighbours 2 As at 2.35–2.44 Å, 5 Rb at 3.47–3.83 Å
As ×8; neighbours 2 As at 2.36–2.41 Å, 4 Rb at 3.50–3.67 Å
As ×8; neighbours 2 As at 2.36–2.41 Å, 4 Rb at 3.47–3.55 Å
As ×8; neighbours 2 As at 2.36–2.40 Å, 4 Rb at 3.40–3.71 Å
As ×8; neighbours 3 As at 2.36–2.52 Å, 4 Rb at 3.57–3.78 Å
As ×8; neighbours 3 As at 2.36–2.52 Å, 4 Rb at 3.59–4.18 Å
As ×8; neighbours 3 As at 2.41–2.44 Å, 2 Rb at 3.49–4.09 Å
As ×8; neighbours 2 As at 2.35–2.42 Å, 4 Rb at 3.44–3.61 Å
Volume 330.6 Å³ per formula unit, formation energy -4.07 eV per formula unit

Rb3As7
Space group P2_1/c (No. 14), 80 atoms in the conventional cell
Cell: a = 7.491 Å, b = 13.022 Å, c = 26.644 Å, β = 91.85 °
Rb ×4; neighbours 8 As at 3.50–3.82 Å, 6 Rb at 4.67–5.07 Å
Rb ×4; neighbours 9 As at 3.46–3.77 Å, 6 Rb at 4.08–5.36 Å
Rb ×4; neighbours 10 As at 3.53–4.11 Å, 6 Rb at 3.91–5.36 Å
Rb ×4; neighbours 7 As at 3.39–3.74 Å, 6 Rb at 4.31–4.98 Å
Rb ×4; neighbours 8 As at 3.43–3.92 Å, 6 Rb at 4.08–5.17 Å
Rb ×4; neighbours 11 As at 3.53–4.18 Å, 5 Rb at 4.07–5.17 Å
As ×4; neighbours 3 As at 2.35–2.51 Å, 4 Rb at 3.43–3.72 Å
As ×4; neighbours 2 As at 2.35–2.42 Å, 4 Rb at 3.48–4.11 Å
As ×4; neighbours 2 As at 2.35–2.42 Å, 4 Rb at 3.43–3.68 Å
As ×4; neighbours 3 As at 2.37–2.52 Å, 3 Rb at 3.46–3.55 Å
As ×4; neighbours 3 As at 2.35–2.53 Å, 4 Rb at 3.58–3.74 Å
As ×4; neighbours 3 As at 2.36–2.52 Å, 3 Rb at 3.47–3.62 Å
As ×4; neighbours 3 As at 2.35–2.52 Å, 4 Rb at 3.63–4.18 Å
As ×4; neighbours 3 As at 2.40–2.42 Å, 3 Rb at 3.46–3.95 Å
As ×4; neighbours 2 As at 2.37–2.42 Å, 5 Rb at 3.61–3.92 Å
As ×4; neighbours 2 As at 2.35–2.40 Å, 3 Rb at 3.56–3.94 Å
As ×4; neighbours 2 As at 2.36–2.42 Å, 5 Rb at 3.39–3.89 Å
As ×4; neighbours 2 As at 2.35–2.41 Å, 4 Rb at 3.50–3.80 Å
As ×4; neighbours 3 As at 2.41 Å, 3 Rb at 3.56–3.82 Å
As ×4; neighbours 3 As at 2.35–2.53 Å, 4 Rb at 3.49–3.66 Å
Volume 324.7 Å³ per formula unit, formation energy -4.05 eV per formula unit

Rb3AsSe16
Space group Fd-3 (No. 203), 160 atoms in the conventional cell
Cell: a = 16.527 Å
Rb ×8; neighbours 12 Se at 3.73 Å
Rb ×16; neighbours 12 Se at 3.56–3.74 Å
As ×8; neighbours 4 Se at 2.32 Å
Se ×96; neighbours 2 Se at 2.38 Å, 2 Rb at 3.73 Å
Se ×32; neighbours 1 As at 2.32 Å, 3 Rb at 3.56 Å
Volume 564.3 Å³ per formula unit, formation energy -8.08 eV per formula unit

Rb3AsSe4
Space group Pnma (No. 62), 32 atoms in the conventional cell
Cell: a = 9.630 Å, b = 11.267 Å, c = 9.898 Å
Rb ×4; neighbours 7 Se at 3.33–3.91 Å
Rb ×8; neighbours 7 Se at 3.37–3.67 Å
As ×4; neighbours 4 Se at 2.31–2.33 Å
Se ×8; neighbours 1 As at 2.31 Å, 5 Rb at 3.51–3.91 Å
Se ×4; neighbours 1 As at 2.33 Å, 6 Rb at 3.50–3.67 Å
Se ×4; neighbours 1 As at 2.31 Å, 5 Rb at 3.33–3.42 Å
Volume 268.5 Å³ per formula unit, formation energy -7.89 eV per formula unit

Rb5SiAs3
Space group Pnma (No. 62), 36 atoms in the conventional cell
Cell: a = 14.038 Å, b = 5.595 Å, c = 15.380 Å
Rb ×4; neighbours 10 Rb at 3.48–5.40 Å, 6 As at 3.66–3.85 Å
Rb ×4; neighbours 5 As at 3.45–3.72 Å, 9 Rb at 3.53–5.32 Å, 2 Si at 3.56 Å
Rb ×4; neighbours 10 Rb at 3.48–5.15 Å, 6 As at 3.54–4.06 Å, 2 Si at 3.71 Å
Rb ×4; neighbours 5 As at 3.44–4.00 Å, 10 Rb at 3.53–5.40 Å
Rb ×4; neighbours 5 As at 3.56–3.74 Å, 2 Si at 3.70 Å, 9 Rb at 3.72–5.32 Å
Si ×4; neighbours 3 As at 2.29–2.31 Å, 6 Rb at 3.56–3.71 Å
As ×4; neighbours 1 Si at 2.29 Å, 9 Rb at 3.45–3.85 Å
As ×4; neighbours 1 Si at 2.29 Å, 9 Rb at 3.44–3.84 Å
As ×4; neighbours 1 Si at 2.31 Å, 9 Rb at 3.50–4.06 Å
Volume 302.0 Å³ per formula unit, formation energy -4.59 eV per formula unit

## Relaxed crystal structures (±0.05 eV/atom)

Rh2As
Space group Pnma (No. 62), 12 atoms in the conventional cell
Cell: a = 5.863 Å, b = 3.908 Å, c = 7.351 Å
As ×4 at 0.2386 0.7500 0.6153; neighbours 9 Rh at 2.38–2.82 Å
Rh ×4 at 0.0339 0.7500 0.3238; neighbours 5 As at 2.46–2.82 Å, 10 Rh at 2.82–3.27 Å
Rh ×4 at 0.1470 0.7500 0.9302; neighbours 4 As at 2.38–2.47 Å, 8 Rh at 2.80–2.97 Å
Volume 42.1 Å³ per formula unit, formation energy -0.443 eV/atom

---

RhAs
Space group Pnma (No. 62), 8 atoms in the conventional cell
Cell: a = 5.637 Å, b = 3.599 Å, c = 6.013 Å
As ×4 at 0.1932 0.2500 0.5860; neighbours 6 Rh at 2.43–2.59 Å
Rh ×4 at 0.0032 0.2500 0.1944; neighbours 6 As at 2.43–2.59 Å, 4 Rh at 2.90–2.95 Å
Volume 30.5 Å³ per formula unit, formation energy -0.528 eV/atom

---

RhAs2
Space group P2_1/c (No. 14), 12 atoms in the conventional cell
Cell: a = 6.043 Å, b = 6.064 Å, c = 6.131 Å, β = 114.54 °
As ×4 at 0.1571 0.8714 0.3699; neighbours 1 As at 2.45 Å, 3 Rh at 2.47–2.49 Å
As ×4 at 0.3379 0.3701 0.6830; neighbours 3 Rh at 2.41 Å, 1 As at 2.45 Å
Rh ×4 at 0.2722 0.4996 0.2890; neighbours 6 As at 2.41–2.49 Å, 1 Rh at 2.89 Å
Volume 51.1 Å³ per formula unit, formation energy -0.578 eV/atom

---

RhAs3
Space group Im-3 (No. 204), 32 atoms in the conventional cell
Cell: a = 8.433 Å
As ×24 at 0.1513 0.3539 0.5000; neighbours 2 Rh at 2.43 Å, 2 As at 2.46–2.55 Å
Rh ×8 at 0.2500 0.2500 0.7500; neighbours 6 As at 2.43 Å
Volume 75.0 Å³ per formula unit, formation energy -0.494 eV/atom